Relaxed crystal structure (computed, ±5 kJ/mol per atom)

### LiPm2Rh
Space group Fm-3m (No. 225), 16 atoms in the conventional cell
Cell: a = 7.063 Å
Li ×4 at 0.0000 0.0000 0.0000; neighbours 8 Pm at 3.06 Å
Pm ×8 at 0.7500 0.7500 0.7500; neighbours 4 Rh at 3.06 Å, 4 Li at 3.06 Å, 6 Pm at 3.53 Å
Rh ×4 at 0.5000 0.5000 0.5000; neighbours 8 Pm at 3.06 Å
Volume 88.1 Å³ per formula unit, formation energy -137 kJ/mol